Crystal structures (computed, machine-learned potential, ±3 kJ/mol per atom)

### Li2PdO2
Space group Immm (No. 71), 10 atoms in the conventional cell
Cell: a = 2.972 Å, b = 3.708 Å, c = 9.238 Å
Li ×4 at 0.5000 0.0000 0.7033; neighbours 4 O at 1.92–2.01 Å
Pd ×2 at 0.5000 0.0000 0.0000; neighbours 4 O at 2.03 Å
O ×4 at 0.5000 0.5000 0.6497; neighbours 4 Li at 1.92–2.01 Å, 2 Pd at 2.03 Å
Volume 50.9 Å³ per formula unit, formation energy -746 kJ/mol

### Li2PdO3
Space group C2/m (No. 12), 24 atoms in the conventional cell
Cell: a = 5.079 Å, b = 8.786 Å, c = 5.054 Å, β = 109.63 °
Li ×2 at 0.5000 0.0000 0.5000; neighbours 6 O at 2.05–2.14 Å
Li ×4 at 0.5000 0.6631 0.5000; neighbours 6 O at 2.08–2.15 Å
Li ×2 at 0.0000 0.0000 0.0000; neighbours 6 O at 2.09 Å
Pd ×4 at 0.5000 0.8333 0.0000; neighbours 6 O at 1.99 Å
O ×4 at 0.2687 0.0000 0.7633; neighbours 2 Pd at 2.00 Å, 4 Li at 2.05–2.11 Å
O ×8 at 0.2516 0.8262 0.2338; neighbours 2 Pd at 1.99 Å, 4 Li at 2.08–2.15 Å
Volume 53.1 Å³ per formula unit, formation energy -839 kJ/mol

### LiPmO3
Space group Pm-3m (No. 221), 5 atoms in the conventional cell
Cell: a = 3.686 Å
Li ×1 at 0.5000 0.5000 0.5000; neighbours 6 O at 1.84 Å
Pm ×1 at 0.0000 0.0000 0.0000; neighbours 12 O at 2.61 Å
O ×3 at 0.5000 0.5000 0.0000; neighbours 2 Li at 1.84 Å, 4 Pm at 2.61 Å
Volume 50.1 Å³ per formula unit, formation energy -1001 kJ/mol

### LiPrO2
Space group P2_1/c (No. 14), 16 atoms in the conventional cell
Cell: a = 5.747 Å, b = 6.076 Å, c = 5.742 Å, β = 102.43 °
Li ×4 at 0.1631 0.3599 0.1801; neighbours 4 O at 1.89–2.14 Å
Pr ×4 at 0.2984 0.5700 0.6959; neighbours 7 O at 2.37–2.50 Å
O ×4 at 0.5881 0.7386 0.0142; neighbours 2 Li at 2.08–2.14 Å, 4 Pr at 2.42–2.50 Å
O ×4 at 0.0730 0.8689 0.7959; neighbours 2 Li at 1.89–1.97 Å, 3 Pr at 2.37–2.47 Å
Volume 49.0 Å³ per formula unit, formation energy -1197 kJ/mol

### Li8PrO6
Space group R-3 (No. 148), 45 atoms in the conventional cell
Cell: a = 5.555 Å, c = 15.898 Å
Li ×6 at 0.6667 0.3333 0.6864; neighbours 3 O at 2.11 Å
Li ×18 at 0.0211 0.6459 0.8763; neighbours 4 O at 1.88–2.02 Å
Pr ×3 at 0.3333 0.6667 0.6667; neighbours 6 O at 2.22 Å
O ×18 at 0.9855 0.3108 0.9151; neighbours 5 Li at 1.88–2.11 Å, 1 Pr at 2.22 Å
Volume 141.6 Å³ per formula unit, formation energy -3337 kJ/mol

### Rb2LiPr2W4O16
Space group P1 (No. 1), 25 atoms in the conventional cell
Cell: a = 7.454 Å, b = 7.496 Å, c = 7.750 Å, α = 88.47 °, β = 63.14 °, γ = 62.40 °
Rb ×1 at 0.8027 0.7538 0.1557; neighbours 13 O at 2.78–3.56 Å
Rb ×1 at 0.2317 0.2221 0.8388; neighbours 12 O at 2.84–3.63 Å
Li ×1 at 0.3768 0.0058 0.4713; neighbours 4 O at 1.89–2.20 Å
Pr ×1 at 0.7520 0.2363 0.7800; neighbours 8 O at 2.33–2.93 Å
Pr ×1 at 0.2566 0.7689 0.2190; neighbours 8 O at 2.29–2.98 Å
W ×1 at 0.7083 0.2894 0.3177; neighbours 6 O at 1.80–2.17 Å
W ×1 at 0.2796 0.6937 0.6862; neighbours 6 O at 1.78–2.24 Å
W ×1 at 0.7726 0.6978 0.6854; neighbours 6 O at 1.78–2.24 Å
W ×1 at 0.2061 0.3179 0.3012; neighbours 6 O at 1.82–2.12 Å
O ×1 at 0.9449 0.3592 0.2587; neighbours 2 W at 1.93–2.00 Å, 2 Rb at 2.84–2.87 Å
O ×1 at 0.0651 0.6221 0.7434; neighbours 2 W at 1.78–2.24 Å, 2 Rb at 2.78–2.89 Å
O ×1 at 0.5544 0.7787 0.6080; neighbours 2 W at 1.82–2.24 Å, 1 Li at 2.20 Å, 2 Rb at 3.01–3.10 Å
O ×1 at 0.4475 0.2367 0.3841; neighbours 2 W at 2.00 Å, 1 Li at 2.05 Å, 2 Rb at 3.17–3.24 Å
O ×1 at 0.6383 0.6136 0.9098; neighbours 1 W at 1.84 Å, 2 Pr at 2.47–2.62 Å, 1 Rb at 3.11 Å
O ×1 at 0.3543 0.3944 0.0801; neighbours 1 W at 1.82 Å, 2 Pr at 2.50–2.67 Å, 2 Rb at 2.96–3.49 Å
O ×1 at 0.8589 0.0595 0.3902; neighbours 1 W at 1.81 Å, 2 Pr at 2.43–2.93 Å, 1 Rb at 3.24 Å
O ×1 at 0.1414 0.9415 0.6204; neighbours 1 W at 1.85 Å, 1 Li at 1.89 Å, 2 Pr at 2.41–2.98 Å, 1 Rb at 3.20 Å
O ×1 at 0.5300 0.4191 0.6337; neighbours 2 W at 1.92–2.17 Å, 1 Pr at 2.33 Å, 1 Rb at 3.06 Å
O ×1 at 0.4740 0.5883 0.3747; neighbours 2 W at 2.00–2.11 Å, 1 Pr at 2.36 Å, 1 Rb at 3.06 Å
O ×1 at 0.9802 0.3736 0.5863; neighbours 2 W at 1.98–2.10 Å, 1 Pr at 2.33 Å, 1 Rb at 3.14 Å
O ×1 at 0.0170 0.6419 0.4190; neighbours 2 W at 1.92–2.12 Å, 1 Pr at 2.34 Å, 1 Rb at 3.01 Å
O ×1 at 0.8077 0.2194 0.0580; neighbours 1 W at 1.80 Å, 1 Pr at 2.36 Å, 2 Rb at 2.84–3.56 Å
O ×1 at 0.2008 0.7841 0.9345; neighbours 1 W at 1.78 Å, 1 Pr at 2.41 Å, 2 Rb at 2.79–3.43 Å
O ×1 at 0.6894 0.9500 0.7923; neighbours 1 W at 1.78 Å, 1 Pr at 2.39 Å, 2 Rb at 2.90–3.40 Å
O ×1 at 0.3263 0.0322 0.2433; neighbours 1 W at 1.87 Å, 1 Li at 1.95 Å, 1 Pr at 2.29 Å, 2 Rb at 2.91–3.63 Å
Volume 333.1 Å³ per formula unit, formation energy -6308 kJ/mol